Rb6Si10O23 polymorphs (calculated, ±6 kcal/mol)

a) Amm2, 613.2 Å³ per formula unit, energy above the lowest 7.0 kcal/mol
   Rb: 9 to 11 O at 2.99–3.68 Å
   Si: 4 O at 1.56–1.65 Å
   O: 1 to 2 Si at 1.56–1.65 Å, 2 to 4 Rb at 2.99–3.68 Å

b) Amm2, 602.1 Å³ per formula unit, energy above the lowest 0.0 kcal/mol
   Rb: 8 to 11 O at 2.94–3.61 Å
   Si: 4 O at 1.56–1.65 Å
   O: 1 to 2 Si at 1.56–1.65 Å, 1 to 4 Rb at 2.94–3.61 Å

c) P-62m, 637.3 Å³ per formula unit, energy above the lowest 19.7 kcal/mol
   Rb: 10 to 11 O at 2.92–3.70 Å
   Si: 4 O at 1.56–1.65 Å
   O: 1 to 2 Si at 1.56–1.65 Å, 2 to 4 Rb at 2.92–3.70 Å

---

Rb6V2U5O23 polymorphs

1) P2_1/c, 626.3 Å³ per formula unit, relative energy 2.3 kcal/mol
   Rb: 8 to 10 O at 2.69–3.76 Å
   U: 6 to 7 O at 1.82–2.59 Å
   V: 4 O at 1.65–1.78 Å
   O: 0 to 3 U at 1.82–2.59 Å, 0 to 3 Rb at 2.69–3.76 Å, 0 to 1 V at 1.65–1.78 Å

2) C2/c, 610.0 Å³ per formula unit, relative energy 0.0 kcal/mol
   Rb: 8 to 9 O at 2.79–3.73 Å
   U: 7 O at 1.82–2.84 Å
   V: 4 O at 1.64–1.79 Å
   O: 0 to 3 U at 1.82–2.84 Å, 1 to 3 Rb at 2.79–3.73 Å, 0 to 1 V at 1.64–1.79 Å

---

Rb8Fe2O7 polymorphs (±11 kJ/mol)

1) P2_1/c, 359.5 Å³ per formula unit, energy above the lowest 0.0 kJ/mol; a = 6.923 Å, b = 17.278 Å, c = 6.869 Å, β = 118.9 °
   Rb: 4 to 6 O at 2.68–3.76 Å
   Fe: 4 O at 1.88–1.94 Å
   O: 1 to 2 Fe at 1.88–1.94 Å, 4 to 7 Rb at 2.68–3.76 Å

2) P2_1/c, 346.3 Å³ per formula unit, energy above the lowest 80.1 kJ/mol; a = 9.900 Å, b = 12.622 Å, c = 11.572 Å, β = 106.7 °
   Rb: 4 to 6 O at 2.60–3.75 Å
   Fe: 4 O at 1.88–2.00 Å
   O: 1 to 2 Fe at 1.88–2.00 Å, 4 to 6 Rb at 2.60–3.75 Å

---

RbAc3 polymorphs (±3 kJ/mol)

a) P6_3/mmc, 192.9 Å³ per formula unit, energy above the lowest 0.0 kJ/mol
   Rb: 12 Ac at 4.10–4.13 Å
   Ac: 8 Ac at 3.95–4.30 Å, 4 Rb at 4.10–4.13 Å
b) Pm-3m, 190.3 Å³ per formula unit, energy above the lowest 4.0 kJ/mol
   Rb: 12 Ac at 4.07 Å
   Ac: 8 Ac at 4.07 Å, 4 Rb at 4.07 Å